## Relaxed crystal structures (computed, ±1.2 kcal/mol per atom)

SmPtGe2
Space group Immm (No. 71), 32 atoms in the conventional cell
Cell: a = 4.343 Å, b = 8.702 Å, c = 16.302 Å
Sm ×4 at 0.0000 0.2433 0.5000; neighbours 4 Pt at 3.26 Å, 10 Ge at 3.27–3.38 Å, 6 Sm at 3.92–4.47 Å
Sm ×4 at 0.0000 0.0000 0.7026; neighbours 9 Ge at 3.00–3.63 Å, 6 Pt at 3.21–3.25 Å, 4 Sm at 3.92–4.34 Å
Ge ×4 at 0.5000 0.0000 0.5743; neighbours 1 Ge at 2.42 Å, 2 Pt at 2.50 Å, 6 Sm at 3.01–3.27 Å
Ge ×4 at 0.5000 0.5000 0.5744; neighbours 1 Ge at 2.43 Å, 2 Pt at 2.48 Å, 5 Sm at 3.34–3.63 Å
Ge ×8 at 0.0000 0.3496 0.6992; neighbours 3 Pt at 2.47–2.63 Å, 1 Ge at 2.62 Å, 4 Sm at 3.00–3.38 Å
Pt ×8 at 0.5000 0.2518 0.6487; neighbours 5 Ge at 2.47–2.63 Å, 5 Sm at 3.21–3.26 Å
Volume 77.0 Å³ per formula unit, formation energy -90 kcal/mol

Ni3Bi2Se2
Space group C2/m (No. 12), 28 atoms in the conventional cell
Cell: a = 11.119 Å, b = 8.191 Å, c = 8.063 Å, β = 133.24 °
Ni ×4 at 0.0000 0.2774 0.5000; neighbours 2 Se at 2.30 Å
Ni ×4 at 0.0213 0.0000 0.7963; neighbours 2 Se at 2.30 Å
Ni ×4 at 0.2500 0.2500 0.5000; neighbours 2 Se at 2.30 Å
Bi ×4 at 0.2146 0.0000 0.6964; neighbours 4 Se at 3.41–3.44 Å
Bi ×4 at 0.2512 0.0000 0.2596; neighbours 6 Se at 3.38–3.59 Å
Se ×8 at 0.5284 0.7808 0.8107; neighbours 3 Ni at 2.30 Å, 5 Bi at 3.38–3.59 Å
Volume 133.7 Å³ per formula unit, formation energy -46 kcal/mol

La2Te5
Space group Cmcm (No. 63), 28 atoms in the conventional cell
Cell: a = 4.430 Å, b = 44.518 Å, c = 4.431 Å
La ×4 at 0.5000 0.5975 0.7500; neighbours 9 Te at 3.28–3.38 Å, 4 La at 4.43 Å
La ×4 at 0.5000 0.8075 0.7500; neighbours 9 Te at 3.25–3.39 Å, 4 La at 4.43 Å
Te ×4 at 0.0000 0.9597 0.7500; neighbours 4 Te at 3.13 Å, 2 La at 3.38 Å
Te ×4 at 0.0000 0.5405 0.7500; neighbours 4 Te at 3.13 Å, 2 La at 3.37 Å
Te ×4 at 0.0000 0.7500 0.7500; neighbours 4 Te at 3.13 Å, 4 La at 3.39 Å
Te ×4 at 0.5000 0.6731 0.7500; neighbours 5 La at 3.25–3.36 Å
Te ×4 at 0.5000 0.8810 0.7500; neighbours 5 La at 3.27 Å
Volume 218.5 Å³ per formula unit, formation energy -224 kcal/mol